## Relaxed crystal structure (calculated, from a machine-learned potential, ±0.7 kcal/mol per atom)

KSrPrWO6
Space group P4_2nm (No. 102), 40 atoms in the conventional cell
Cell: a = 8.386 Å, c = 8.302 Å
K ×4 at 0.5000 0.0000 0.5031
Sr ×2 at 0.0000 0.0000 0.9481
Sr ×2 at 0.5000 0.5000 0.0013
Pr ×4 at 0.2545 0.2545 0.7434
W ×4 at 0.7521 0.7521 0.2488
O ×4 at 0.7887 0.7887 0.0280
O ×4 at 0.2075 0.7925 0.9766
O ×8 at 0.5212 0.7396 0.2148
O ×8 at 0.4731 0.7514 0.7981
Volume 145.9 Å³ per formula unit, formation energy -667 kcal/mol
Same arrangement of atoms: KLaEuSbO6, KLaTbBiO6, KLaYBiO6, KLaCeSnO6